Crystal structures (computed, ±5 kJ/mol per atom)

### Fe5B2Si
Space group I4/mcm (No. 140), 32 atoms in the conventional cell
Cell: a = 5.529 Å, c = 10.271 Å
Fe ×16 at 0.1686 0.6686 0.3627; neighbours 3 B at 2.14–2.18 Å, 2 Si at 2.36 Å, 11 Fe at 2.49–2.97 Å
Fe ×4 at 0.0000 0.0000 0.0000; neighbours 4 B at 2.21 Å, 8 Fe at 2.49 Å, 2 Si at 2.57 Å
Si ×4 at 0.5000 0.5000 0.2500; neighbours 10 Fe at 2.36–2.57 Å
B ×8 at 0.3816 0.8816 0.5000; neighbours 1 B at 1.85 Å, 8 Fe at 2.14–2.21 Å
Volume 78.5 Å³ per formula unit, formation energy −206 kJ/mol

### Fe6BSi
Space group Pmc2_1 (No. 26), 16 atoms in the conventional cell
Cell: a = 6.898 Å, b = 4.531 Å, c = 5.604 Å
Fe ×2 at 0.0000 0.6277 0.5237; neighbours 3 B at 2.21–2.59 Å, 12 Fe at 2.52–3.03 Å
Fe ×2 at 0.5000 0.8434 0.4978; neighbours 3 Si at 2.27–2.44 Å, 12 Fe at 2.55–3.14 Å
Fe ×4 at 0.8164 0.1028 0.6770; neighbours 2 B at 2.10–2.12 Å, 1 Si at 2.43 Å, 11 Fe at 2.44–2.95 Å
Fe ×4 at 0.2811 0.3853 0.3143; neighbours 1 B at 2.20 Å, 2 Si at 2.27–2.30 Å, 11 Fe at 2.44–3.06 Å
Si ×2 at 0.5000 0.6759 0.1119; neighbours 9 Fe at 2.27–2.44 Å
B ×2 at 0.0000 0.8276 0.8841; neighbours 9 Fe at 2.10–2.59 Å
Volume 87.6 Å³ per formula unit, formation energy −62 kJ/mol

### Sm2Fe14B
Space group P4_2/mnm (No. 136), 68 atoms in the conventional cell
Cell: a = 8.719 Å, c = 12.050 Å
Sm ×4 at 0.7303 0.2697 0.5000; neighbours 16 Fe at 3.02–3.23 Å, 2 B at 3.23 Å, 2 Sm at 3.77 Å
Sm ×4 at 0.1433 0.1433 0.5000; neighbours 1 B at 2.86 Å, 16 Fe at 3.04–3.35 Å, 3 Sm at 3.53–3.77 Å
Fe ×4 at 0.5000 0.0000 0.5000; neighbours 8 Fe at 2.46–2.56 Å, 4 Sm at 3.09–3.35 Å
Fe ×4 at 0.0000 0.0000 0.1155; neighbours 2 B at 2.07 Å, 9 Fe at 2.48–2.78 Å, 2 Sm at 3.16 Å
Fe ×8 at 0.6822 0.3178 0.2541; neighbours 12 Fe at 2.62–2.76 Å, 2 Sm at 3.02–3.10 Å
Fe ×8 at 0.9021 0.0979 0.2973; neighbours 9 Fe at 2.36–2.76 Å, 3 Sm at 3.23 Å
Fe ×16 at 0.6407 0.0371 0.3249; neighbours 10 Fe at 2.36–2.64 Å, 2 Sm at 3.03–3.24 Å
Fe ×16 at 0.4331 0.2245 0.3722; neighbours 1 B at 2.09 Å, 10 Fe at 2.44–3.08 Å, 2 Sm at 3.04 Å
B ×4 at 0.3754 0.3754 0.5000; neighbours 6 Fe at 2.07 Å, 3 Sm at 2.86–3.23 Å
Volume 229.0 Å³ per formula unit, formation energy −79 kJ/mol

### Sm2Fe17B3
Space group R-3m (No. 166), 66 atoms in the conventional cell
Cell: a = 8.782 Å, c = 12.516 Å
Sm ×6 at 0.6667 0.3333 0.9899; neighbours 3 B at 2.54 Å, 19 Fe at 3.09–3.37 Å, 1 Sm at 3.92 Å
Fe ×9 at 0.1667 0.3333 0.8333; neighbours 10 Fe at 2.45–2.68 Å, 2 Sm at 3.37 Å
Fe ×18 at 0.6118 0.6667 0.6667; neighbours 1 B at 1.95 Å, 10 Fe at 2.45–2.78 Å, 2 Sm at 3.20 Å
Fe ×18 at 0.4963 0.9926 0.8419; neighbours 1 B at 1.98 Å, 9 Fe at 2.51–2.78 Å, 3 Sm at 3.18–3.31 Å
Fe ×6 at 0.6667 0.3333 0.2371; neighbours 13 Fe at 2.41–2.73 Å, 1 Sm at 3.09 Å
B ×9 at 0.5000 0.0000 0.0000; neighbours 4 Fe at 1.95–1.98 Å, 2 Sm at 2.54 Å
Volume 278.6 Å³ per formula unit, formation energy −39 kJ/mol

---

Crystal structures (±0.07 eV/atom)

TaFeB
Space group P-62m (No. 189), 9 atoms in the conventional cell
Cell: a = 5.960 Å, c = 3.191 Å
Ta ×3 at 0.4117 0.0000 0.0000; neighbours 5 B at 2.40–2.45 Å, 6 Fe at 2.62–2.67 Å, 6 Ta at 3.12–3.19 Å
Fe ×3 at 0.7601 0.0000 0.5000; neighbours 4 B at 2.14–2.32 Å, 4 Fe at 2.48–3.19 Å, 6 Ta at 2.62–2.67 Å
B ×2 at 0.3333 0.6667 0.5000; neighbours 3 Fe at 2.32 Å, 6 Ta at 2.40 Å
B ×1 at 0.0000 0.0000 0.0000; neighbours 6 Fe at 2.14 Å, 3 Ta at 2.45 Å
Volume 32.7 Å³ per formula unit, formation energy -0.618 eV/atom

Tb4Fe3B6
Space group R-3m (No. 166), 39 atoms in the conventional cell
Cell: a = 5.312 Å, c = 21.971 Å
Tb ×6 at 0.0000 0.0000 0.7444; neighbours 6 B at 2.64 Å, 7 Tb at 3.07–4.59 Å, 7 Fe at 3.15–3.51 Å
Tb ×6 at 0.6667 0.3333 0.9223; neighbours 6 B at 2.63 Å, 8 Tb at 3.07–4.59 Å, 6 Fe at 3.16–3.51 Å
Fe ×3 at 0.3333 0.6667 0.6667; neighbours 2 Fe at 2.47 Å, 12 Tb at 3.51 Å
Fe ×6 at 0.0000 0.0000 0.8876; neighbours 6 B at 2.14 Å, 1 Fe at 2.47 Å, 7 Tb at 3.15–3.16 Å
B ×18 at 0.9986 0.3333 0.8333; neighbours 3 B at 1.76–1.79 Å, 2 Fe at 2.14 Å, 4 Tb at 2.63 Å
Volume 179.0 Å³ per formula unit, formation energy -0.391 eV/atom
Same arrangement of atoms: Dy4Co3B6, Sm4Co3B6, Ho4Co3B6, Nd4Fe3B6

Tb2Fe14B
Space group P4_2/mnm (No. 136), 68 atoms in the conventional cell
Cell: a = 8.701 Å, c = 11.963 Å
Tb ×4 at 0.8559 0.8559 0.0000; neighbours 1 B at 2.84 Å, 16 Fe at 3.03–3.34 Å, 3 Tb at 3.55–3.76 Å
Tb ×4 at 0.2691 0.7309 0.0000; neighbours 16 Fe at 3.00–3.19 Å, 2 B at 3.23 Å, 2 Tb at 3.76 Å
Fe ×4 at 0.5000 0.0000 0.0000; neighbours 8 Fe at 2.44–2.55 Å, 4 Tb at 3.09–3.34 Å
Fe ×4 at 0.5000 0.5000 0.1158; neighbours 2 B at 2.07 Å, 9 Fe at 2.47–2.77 Å, 2 Tb at 3.16 Å
Fe ×8 at 0.5976 0.5976 0.2996; neighbours 9 Fe at 2.35–2.76 Å, 3 Tb at 3.19–3.21 Å
Fe ×8 at 0.8175 0.8175 0.2540; neighbours 12 Fe at 2.61–2.76 Å, 2 Tb at 3.00–3.08 Å
Fe ×16 at 0.0663 0.7246 0.3723; neighbours 1 B at 2.07 Å, 10 Fe at 2.43–3.05 Å, 2 Tb at 3.03 Å
Fe ×16 at 0.6412 0.0371 0.1744; neighbours 10 Fe at 2.35–2.63 Å, 2 Tb at 3.01–3.21 Å
B ×4 at 0.6252 0.6252 0.0000; neighbours 6 Fe at 2.07 Å, 3 Tb at 2.84–3.23 Å
Volume 226.4 Å³ per formula unit, formation energy -0.065 eV/atom
Same arrangement of atoms: Y2Fe14B, Ho2Fe14B, La2Fe14C, Er2Fe14B

TbFe2B2
Space group I4/mmm (No. 139), 10 atoms in the conventional cell
Cell: a = 3.518 Å, c = 9.720 Å
Tb ×2 at 0.0000 0.0000 0.0000; neighbours 8 B at 2.82 Å, 8 Fe at 3.00 Å, 4 Tb at 3.52 Å
Fe ×4 at 0.5000 0.0000 0.7500; neighbours 4 B at 2.08 Å, 8 Fe at 2.49–3.52 Å, 4 Tb at 3.00 Å
B ×4 at 0.0000 0.0000 0.6362; neighbours 4 Fe at 2.08 Å, 4 Tb at 2.82 Å
Volume 60.2 Å³ per formula unit, formation energy -0.353 eV/atom

Th2FeB10
Space group Pbam (No. 55), 26 atoms in the conventional cell
Cell: a = 5.615 Å, b = 11.196 Å, c = 4.168 Å
Th ×4 at 0.2918 0.3683 0.5000; neighbours 20 B at 2.86–3.05 Å, 2 Fe at 3.03 Å, 6 Th at 3.76–4.41 Å
Fe ×2 at 0.5000 0.0000 0.0000; neighbours 8 B at 2.11–2.14 Å, 4 Th at 3.03 Å
B ×4 at 0.1272 0.0397 0.0000; neighbours 4 B at 1.68–1.77 Å, 1 Fe at 2.14 Å, 4 Th at 2.87–2.99 Å
B ×4 at 0.1484 0.1971 0.0000; neighbours 5 B at 1.66–1.77 Å, 4 Th at 2.94–2.98 Å
B ×8 at 0.2050 0.6139 0.2996; neighbours 4 B at 1.67–1.77 Å, 1 Fe at 2.12 Å, 4 Th at 2.92–2.97 Å
B ×4 at 0.0393 0.6878 0.0000; neighbours 4 B at 1.66–1.76 Å, 1 Fe at 2.11 Å, 4 Th at 2.86–3.05 Å
Volume 131.0 Å³ per formula unit, formation energy -0.604 eV/atom

TmFe4B
Space group P6/mmm (No. 191), 12 atoms in the conventional cell
Cell: a = 5.036 Å, c = 7.027 Å
Tm ×1 at 0.0000 0.0000 0.0000; neighbours 18 Fe at 2.91–3.22 Å, 2 Tm at 3.51 Å
Tm ×1 at 0.0000 0.0000 0.5000; neighbours 6 B at 2.91 Å, 12 Fe at 2.93 Å, 2 Tm at 3.51 Å
Fe ×2 at 0.6667 0.3333 0.0000; neighbours 9 Fe at 2.48–2.91 Å, 3 Tm at 2.91 Å
Fe ×6 at 0.5000 0.5000 0.7144; neighbours 2 B at 2.09 Å, 7 Fe at 2.48–3.01 Å, 4 Tm at 2.93–3.22 Å
B ×2 at 0.6667 0.3333 0.5000; neighbours 6 Fe at 2.09 Å, 3 Tm at 2.91 Å
Volume 77.2 Å³ per formula unit, formation energy -0.190 eV/atom
Same arrangement of atoms: DyCo4B, LuFe4B, NdNi4B, SmNi4B